Crystal structures (calculated, ±0.05 eV/atom)

### KGaSe2O6
Space group Pnma (No. 62), 40 atoms in the conventional cell
Cell: a = 14.870 Å, b = 5.315 Å, c = 7.253 Å
K ×4 at 0.3887 0.2500 0.5737; neighbours 8 O at 2.79–2.90 Å
Ga ×4 at 0.3725 0.7500 0.1936; neighbours 6 O at 1.96–2.01 Å
Se ×4 at 0.4778 0.2500 0.1170; neighbours 3 O at 1.69 Å
Se ×4 at 0.2740 0.2500 0.9980; neighbours 3 O at 1.69 Å
O ×4 at 0.5895 0.2500 0.0699; neighbours 1 Se at 1.70 Å, 1 Ga at 1.99 Å
O ×8 at 0.4676 0.0030 0.2625; neighbours 1 Se at 1.69 Å, 1 Ga at 2.01 Å, 2 K at 2.79–2.86 Å
O ×4 at 0.1621 0.2500 0.9537; neighbours 1 Se at 1.69 Å, 1 Ga at 1.96 Å, 2 K at 2.90 Å
O ×8 at 0.2790 0.0055 0.1478; neighbours 1 Se at 1.70 Å, 1 Ga at 1.97 Å, 1 K at 2.89 Å
Volume 143.3 Å³ per formula unit, formation energy -1.529 eV/atom

---

### KGaTe6O14
Space group Pa-3 (No. 205), 88 atoms in the conventional cell
Cell: a = 10.854 Å
K ×4 at 0.5000 0.5000 0.0000; neighbours 8 O at 2.75–2.78 Å
Ga ×4 at 0.0000 0.0000 0.5000; neighbours 6 O at 1.98 Å
Te ×24 at 0.9908 0.7351 0.7713; neighbours 4 O at 1.85–2.16 Å
O ×24 at 0.8762 0.3888 0.3057; neighbours 2 Te at 1.89–2.14 Å, 1 K at 2.78 Å
O ×24 at 0.1255 0.4319 0.8869; neighbours 1 Te at 1.85 Å, 1 Ga at 1.98 Å
O ×8 at 0.1464 0.1464 0.1464; neighbours 3 Te at 2.16 Å, 1 K at 2.75 Å
Volume 319.7 Å³ per formula unit, formation energy -1.356 eV/atom

---

### K3GaTe2O11
Space group P-1 (No. 2), 34 atoms in the conventional cell
Cell: a = 7.144 Å, b = 7.426 Å, c = 11.169 Å, α = 99.82 °, β = 94.36 °, γ = 117.22 °
K ×2 at 0.5032 0.4138 0.8089; neighbours 9 O at 2.65–3.54 Å
K ×2 at 0.1050 0.5083 0.8667; neighbours 10 O at 2.62–3.49 Å
K ×2 at 0.5449 0.1214 0.3400; neighbours 10 O at 2.54–3.32 Å
Ga ×2 at 0.9887 0.9112 0.7437; neighbours 4 O at 1.83–1.86 Å
Te ×2 at 0.0599 0.2256 0.5544; neighbours 6 O at 1.80–2.13 Å
Te ×2 at 0.2307 0.0304 0.0233; neighbours 6 O at 1.89–2.00 Å
O ×2 at 0.2002 0.0655 0.5012; neighbours 2 Te at 1.93–2.05 Å, 2 K at 3.08–3.32 Å
O ×2 at 0.2741 0.4845 0.6229; neighbours 1 Te at 1.80 Å, 3 K at 2.54–3.07 Å
O ×2 at 0.9933 0.7391 0.6061; neighbours 1 Ga at 1.84 Å, 1 Te at 1.89 Å, 1 K at 2.95 Å
O ×2 at 0.0626 0.1687 0.7147; neighbours 1 Ga at 1.83 Å, 1 Te at 1.91 Å, 2 K at 2.66–2.82 Å
O ×2 at 0.7888 0.2702 0.5737; neighbours 1 O at 1.30 Å, 1 Te at 2.13 Å, 3 K at 2.76–3.49 Å
O ×2 at 0.9281 0.8260 0.0270; neighbours 2 Te at 1.99 Å, 3 K at 2.85–3.51 Å
O ×2 at 0.7412 0.8311 0.8084; neighbours 1 Ga at 1.84 Å, 1 Te at 1.93 Å, 2 K at 2.72–2.77 Å
O ×2 at 0.4973 0.2582 0.0212; neighbours 1 Te at 1.89 Å, 3 K at 2.62–2.82 Å
O ×2 at 0.1939 0.9056 0.8530; neighbours 1 Ga at 1.86 Å, 1 Te at 1.91 Å, 3 K at 2.75–3.54 Å
O ×2 at 0.3100 0.8428 0.0817; neighbours 1 Te at 1.91 Å, 4 K at 2.86–3.13 Å
O ×2 at 0.2257 0.6556 0.3151; neighbours 1 O at 1.30 Å, 3 K at 2.64–3.10 Å
Volume 255.6 Å³ per formula unit, formation energy -1.342 eV/atom

---

### K2GaP2
Space group P2_1/c (No. 14), 40 atoms in the conventional cell
Cell: a = 8.602 Å, b = 13.909 Å, c = 10.805 Å, β = 118.56 °
K ×4 at 0.9898 0.1171 0.9363; neighbours 5 P at 3.16–3.87 Å, 8 K at 3.51–4.87 Å, 2 Ga at 3.62–3.73 Å
K ×4 at 0.2809 0.6121 0.9713; neighbours 6 P at 3.30–3.57 Å, 3 Ga at 3.45–3.61 Å, 7 K at 3.79–4.78 Å
K ×4 at 0.4867 0.6273 0.4607; neighbours 6 P at 3.17–3.72 Å, 4 Ga at 3.34–3.60 Å, 7 K at 3.62–4.74 Å
K ×4 at 0.9324 0.8658 0.6034; neighbours 5 P at 3.25–3.38 Å, 8 K at 3.59–4.87 Å, 3 Ga at 3.71–4.01 Å
Ga ×4 at 0.4931 0.5606 0.7597; neighbours 3 P at 2.28–2.31 Å, 6 K at 3.34–3.96 Å
Ga ×4 at 0.6430 0.7847 0.7503; neighbours 3 P at 2.28–2.32 Å, 6 K at 3.38–4.01 Å
P ×4 at 0.7666 0.5362 0.7792; neighbours 1 P at 2.23 Å, 1 Ga at 2.28 Å, 5 K at 3.28–3.57 Å
P ×4 at 0.1332 0.3162 0.2201; neighbours 1 P at 2.23 Å, 1 Ga at 2.28 Å, 6 K at 3.25–3.87 Å
P ×4 at 0.3854 0.7161 0.7214; neighbours 2 Ga at 2.29–2.31 Å, 5 K at 3.16–3.54 Å
P ×4 at 0.7085 0.5536 0.2526; neighbours 2 Ga at 2.31 Å, 6 K at 3.24–3.72 Å
Volume 141.9 Å³ per formula unit, formation energy -0.540 eV/atom

---

### KGaS2
Space group C2/c (No. 15), 64 atoms in the conventional cell
Cell: a = 10.372 Å, b = 10.372 Å, c = 14.709 Å, β = 100.24 °
K ×8 at 0.7847 0.4384 0.8889; neighbours 8 S at 3.16–3.73 Å
K ×8 at 0.0359 0.1880 0.8897; neighbours 8 S at 3.15–3.73 Å
Ga ×8 at 0.8983 0.8115 0.8375; neighbours 4 S at 2.27–2.29 Å
Ga ×8 at 0.1456 0.4358 0.3379; neighbours 4 S at 2.27–2.29 Å
S ×8 at 0.2563 0.6880 0.7504; neighbours 2 Ga at 2.27 Å, 4 K at 3.24–3.28 Å
S ×8 at 0.0458 0.6878 0.9336; neighbours 2 Ga at 2.28 Å, 4 K at 3.15–3.73 Å
S ×8 at 0.2952 0.5626 0.4307; neighbours 2 Ga at 2.29 Å, 4 K at 3.18–3.73 Å
S ×4 at 0.0000 0.5683 0.2500; neighbours 2 Ga at 2.27 Å, 4 K at 3.24–3.28 Å
S ×4 at 0.0000 0.9442 0.7500; neighbours 2 Ga at 2.27 Å, 4 K at 3.24–3.28 Å
Volume 97.3 Å³ per formula unit, formation energy -1.273 eV/atom

---

### K3GaS3
Space group P2_1/c (No. 14), 28 atoms in the conventional cell
Cell: a = 7.686 Å, b = 12.475 Å, c = 9.939 Å, β = 127.31 °
K ×4 at 0.6646 0.9015 0.3924; neighbours 5 S at 3.09–3.36 Å
K ×4 at 0.8541 0.1851 0.5672; neighbours 7 S at 3.17–3.81 Å
K ×4 at 0.6241 0.6215 0.4753; neighbours 6 S at 3.09–3.71 Å
Ga ×4 at 0.9395 0.9365 0.8370; neighbours 4 S at 2.24–2.35 Å
S ×4 at 0.8393 0.3959 0.3723; neighbours 2 Ga at 2.33–2.35 Å, 5 K at 3.09–3.71 Å
S ×4 at 0.6635 0.6831 0.1940; neighbours 1 Ga at 2.26 Å, 6 K at 3.09–3.38 Å
S ×4 at 0.1300 0.5504 0.2346; neighbours 1 Ga at 2.24 Å, 7 K at 3.14–3.81 Å
Volume 189.5 Å³ per formula unit, formation energy -1.333 eV/atom

---

### KGaSb4
Space group Pnma (No. 62), 24 atoms in the conventional cell
Cell: a = 10.295 Å, b = 4.191 Å, c = 17.706 Å
K ×4 at 0.1791 0.2500 0.9336; neighbours 10 Sb at 3.57–4.22 Å, 1 Ga at 3.76 Å, 4 K at 4.19–4.85 Å
Ga ×4 at 0.3172 0.2500 0.1305; neighbours 4 Sb at 2.65 Å, 1 K at 3.76 Å
Sb ×4 at 0.8319 0.2500 0.8995; neighbours 2 Ga at 2.65 Å, 1 Sb at 2.83 Å, 3 K at 3.62 Å
Sb ×4 at 0.3869 0.2500 0.2747; neighbours 1 Ga at 2.65 Å, 2 Sb at 2.86 Å, 2 K at 3.57 Å
Sb ×4 at 0.5361 0.2500 0.0505; neighbours 1 Ga at 2.66 Å, 2 Sb at 2.85 Å, 3 K at 3.61–4.22 Å
Sb ×4 at 0.9290 0.2500 0.7500; neighbours 3 Sb at 2.83–2.86 Å, 2 K at 4.15 Å
Volume 191.0 Å³ per formula unit, formation energy -0.281 eV/atom

---

### KGaSb2
Space group Cmce (No. 64), 128 atoms in the conventional cell
Cell: a = 7.649 Å, b = 17.934 Å, c = 29.362 Å
K ×8 at 0.7858 0.0000 0.5000; neighbours 4 K at 3.28–4.37 Å, 6 Sb at 3.40–3.75 Å, 2 Ga at 3.90 Å
K ×8 at 0.5000 0.6579 0.6936; neighbours 10 Sb at 3.53–4.08 Å, 4 Ga at 3.53–3.59 Å, 4 K at 5.05 Å
K ×8 at 0.5000 0.7975 0.5104; neighbours 6 Sb at 3.52–3.88 Å, 2 Ga at 4.01 Å, 4 K at 4.23–4.25 Å
K ×8 at 0.7500 0.5984 0.2500; neighbours 8 Sb at 3.52–4.02 Å, 4 K at 3.82–5.05 Å
Ga ×16 at 0.7215 0.7731 0.8750; neighbours 4 Sb at 2.67–2.72 Å, 2 K at 3.59–4.01 Å
Ga ×16 at 0.7740 0.5385 0.6299; neighbours 4 Sb at 2.67–2.71 Å, 2 K at 3.53–3.90 Å
Sb ×8 at 0.0000 0.6509 0.3456; neighbours 2 Ga at 2.67 Å, 1 Sb at 2.78 Å, 3 K at 3.52–3.62 Å
Sb ×8 at 0.5000 0.7361 0.8063; neighbours 2 Ga at 2.72 Å, 1 Sb at 2.83 Å, 5 K at 3.59–4.07 Å
Sb ×8 at 0.5000 0.5473 0.0840; neighbours 2 Ga at 2.68 Å, 1 Sb at 2.78 Å, 3 K at 3.40–3.52 Å
Sb ×8 at 0.5000 0.8627 0.9217; neighbours 2 Ga at 2.71 Å, 1 Sb at 2.82 Å, 3 K at 3.75–3.88 Å
Sb ×8 at 0.0000 0.5434 0.1553; neighbours 2 Ga at 2.67 Å, 1 Sb at 2.82 Å, 3 K at 3.52–3.78 Å
Sb ×8 at 0.5000 0.5783 0.8035; neighbours 2 Ga at 2.71 Å, 1 Sb at 2.83 Å, 5 K at 3.53–4.08 Å
Sb ×16 at 0.6856 0.8471 0.0759; neighbours 2 Ga at 2.68 Å, 1 Sb at 2.84 Å, 4 K at 3.53–3.74 Å
Volume 125.9 Å³ per formula unit, formation energy -0.387 eV/atom


K30Ga9Sb19
Space group R-3 (No. 148), 348 atoms in the conventional cell
Cell: a = 30.562 Å, c = 16.046 Å
K ×18 at 0.3333 0.3326 0.4167
K ×18 at 0.4451 0.2814 0.4166
K ×18 at 0.4442 0.2813 0.0831
K ×18 at 0.4455 0.2824 0.7503
K ×18 at 0.1231 0.0641 0.4243
K ×18 at 0.1232 0.0646 0.0756
K ×18 at 0.1211 0.0648 0.7502
K ×18 at 0.2793 0.1721 0.7504
K ×18 at 0.2779 0.1713 0.0824
K ×18 at 0.2782 0.1708 0.4172
Ga ×18 at 0.4048 0.0912 0.7486
Ga ×18 at 0.4056 0.0900 0.4180
Ga ×18 at 0.4077 0.0932 0.0835
Sb ×18 at 0.4774 0.1824 0.7477
Sb ×18 at 0.4779 0.1814 0.4189
Sb ×18 at 0.4805 0.1851 0.0834
Sb ×18 at 0.3124 0.0755 0.7503
Sb ×18 at 0.3135 0.0749 0.4165
Sb ×18 at 0.3150 0.0771 0.0832
Sb ×3 at 0.0000 0.0000 0.5000
Sb ×3 at 0.0000 0.0000 0.0000
Volume 2163.3 Å³ per formula unit, formation energy -0.527 eV/atom

K3GaSe3
Space group P2_1/c (No. 14), 28 atoms in the conventional cell
Cell: a = 7.996 Å, b = 12.888 Å, c = 10.349 Å, β = 127.34 °
K ×4 at 0.1662 0.9010 0.8953
K ×4 at 0.3596 0.1861 0.0728
K ×4 at 0.1309 0.6177 0.9758
Ga ×4 at 0.4386 0.9354 0.3362
Se ×4 at 0.3359 0.3936 0.8695
Se ×4 at 0.1574 0.6866 0.6910
Se ×4 at 0.6329 0.5534 0.7327
Volume 212.0 Å³ per formula unit, formation energy -1.265 eV/atom

K5GaSe4
Space group Pbca (No. 61), 80 atoms in the conventional cell
Cell: a = 12.489 Å, b = 12.730 Å, c = 15.531 Å
K ×8 at 0.0529 0.3423 0.2782
K ×8 at 0.3860 0.0134 0.0583
K ×8 at 0.0589 0.0719 0.1086
K ×8 at 0.1780 0.6469 0.2671
K ×8 at 0.2744 0.7897 0.9858
Ga ×8 at 0.1645 0.9346 0.3359
Se ×8 at 0.0697 0.0999 0.3219
Se ×8 at 0.3201 0.9656 0.4275
Se ×8 at 0.2146 0.8847 0.1900
Se ×8 at 0.0529 0.8075 0.4098
Volume 308.6 Å³ per formula unit, formation energy -1.287 eV/atom